Crystal structure (calculated, ±5 kJ/mol per atom)

RhP2
Space group P2_1/c (No. 14), 12 atoms in the conventional cell
Cell: a = 5.726 Å, b = 5.780 Å, c = 5.821 Å, β = 112.72 °
P ×4 at 0.6605 0.8789 0.8680
P ×4 at 0.8342 0.3762 0.1881
Rh ×4 at 0.7718 0.4991 0.7899
Volume 44.4 Å³ per formula unit, formation energy -204 kJ/mol


Crystal structures

### NaCaH3
Space group P-1 (No. 2), 10 atoms in the conventional cell
Cell: a = 3.608 Å, b = 6.791 Å, c = 6.825 Å, α = 117.08 °, β = 99.63 °, γ = 95.32 °
Na ×2 at 0.9870 0.7268 0.2616; neighbours 5 H at 2.25–2.35 Å
Ca ×2 at 0.3706 0.2483 0.2098; neighbours 7 H at 2.25–2.39 Å
H ×2 at 0.4832 0.3491 0.5818; neighbours 2 Na at 2.25–2.29 Å, 2 Ca at 2.26–2.39 Å
H ×2 at 0.1787 0.9841 0.8138; neighbours 3 Ca at 2.34–2.39 Å, 1 Na at 2.35 Å
H ×2 at 0.1589 0.6529 0.9264; neighbours 2 Ca at 2.25–2.28 Å, 2 Na at 2.25–2.31 Å
Volume 72.0 Å³ per formula unit, formation energy -203 kJ/mol

### Li3Sb2P3O12
Space group R-3 (No. 148), 120 atoms in the conventional cell
Cell: a = 8.655 Å, c = 24.536 Å
Li ×18 at 0.6284 0.9466 0.6212; neighbours 4 O at 1.88–2.09 Å
Sb ×6 at 0.3333 0.6667 0.4995; neighbours 3 O at 2.03 Å
Sb ×6 at 0.0000 0.0000 0.6585; neighbours 3 O at 2.07 Å
P ×18 at 0.9829 0.3264 0.5911; neighbours 4 O at 1.50–1.57 Å
O ×18 at 0.0208 0.5614 0.3606; neighbours 1 P at 1.54 Å, 2 Li at 1.92–1.97 Å
O ×18 at 0.9000 0.1275 0.6109; neighbours 1 P at 1.57 Å, 1 Sb at 2.07 Å, 1 Li at 2.09 Å
O ×18 at 0.1692 0.3964 0.5705; neighbours 1 P at 1.50 Å, 1 Li at 1.88 Å
O ×18 at 0.8564 0.3250 0.5469; neighbours 1 P at 1.54 Å, 1 Sb at 2.03 Å
Volume 265.3 Å³ per formula unit, formation energy -4388 kJ/mol

### Li5AuO4
Space group P-1 (No. 2), 20 atoms in the conventional cell
Cell: a = 3.580 Å, b = 5.136 Å, c = 10.648 Å, α = 100.49 °, β = 93.15 °, γ = 100.30 °
Li ×2 at 0.9321 0.6390 0.7415; neighbours 4 O at 1.95–2.05 Å
Li ×2 at 0.5181 0.7173 0.5755; neighbours 4 O at 1.91–2.01 Å
Li ×2 at 0.7354 0.8942 0.9337; neighbours 4 O at 1.88–2.13 Å
Li ×2 at 0.7636 0.4308 0.0606; neighbours 4 O at 1.91–2.07 Å
Li ×2 at 0.0317 0.7921 0.4364; neighbours 4 O at 1.92–2.04 Å
Au ×2 at 0.6083 0.8370 0.2449; neighbours 4 O at 2.00 Å
O ×2 at 0.7631 0.0642 0.1153; neighbours 5 Li at 1.88–2.07 Å, 1 Au at 2.00 Å
O ×2 at 0.4698 0.6281 0.3830; neighbours 5 Li at 1.91–2.04 Å, 1 Au at 2.01 Å
O ×2 at 0.7052 0.4698 0.8837; neighbours 5 Li at 1.91–2.13 Å, 1 Au at 2.01 Å
O ×2 at 0.0698 0.8737 0.6202; neighbours 5 Li at 1.92–2.00 Å, 1 Au at 2.01 Å
Volume 94.3 Å³ per formula unit, formation energy -1592 kJ/mol

### W10Fe3C3
Space group P6_3/mmc (No. 194), 32 atoms in the conventional cell
Cell: a = 7.906 Å, c = 7.934 Å
Fe ×6 at 0.5447 0.0894 0.7500; neighbours 2 C at 2.08 Å, 10 W at 2.55–3.00 Å, 2 Fe at 2.89 Å
W ×6 at 0.8810 0.7621 0.7500; neighbours 2 Fe at 2.55 Å, 10 W at 2.57–2.90 Å
W ×12 at 0.7902 0.5804 0.4365; neighbours 2 C at 2.11 Å, 9 W at 2.78–3.04 Å, 4 Fe at 2.92–3.00 Å
W ×2 at 0.0000 0.0000 0.0000; neighbours 14 W at 2.57–3.97 Å
C ×6 at 0.5000 0.0000 0.0000; neighbours 2 Fe at 2.08 Å, 4 W at 2.11 Å
Volume 214.7 Å³ per formula unit, formation energy 323 kJ/mol

### LaAs3
Space group P6_3/mmc (No. 194), 8 atoms in the conventional cell
Cell: a = 6.214 Å, c = 5.746 Å
La ×2 at 0.3333 0.6667 0.7500; neighbours 12 As at 3.12–3.23 Å, 6 La at 4.60 Å
As ×6 at 0.1966 0.3932 0.2500; neighbours 2 As at 2.55 Å, 4 La at 3.12–3.23 Å
Volume 96.1 Å³ per formula unit, formation energy -256 kJ/mol

### ErNi2Al3
Space group P6/mmm (No. 191), 18 atoms in the conventional cell
Cell: a = 8.945 Å, c = 4.043 Å
Er ×2 at 0.6667 0.3333 0.0000; neighbours 6 Ni at 3.10 Å, 12 Al at 3.16–3.28 Å, 2 Er at 4.04 Å
Er ×1 at 0.0000 0.0000 0.5000; neighbours 6 Ni at 2.82 Å, 12 Al at 3.34 Å, 2 Er at 4.04 Å
Al ×3 at 0.5000 0.0000 0.5000; neighbours 4 Ni at 2.47 Å, 4 Al at 2.72 Å, 4 Er at 3.28 Å
Al ×6 at 0.2968 0.0000 0.0000; neighbours 4 Ni at 2.47 Å, 4 Al at 2.65–2.72 Å, 4 Er at 3.16–3.34 Å
Ni ×6 at 0.8183 0.6366 0.5000; neighbours 6 Al at 2.47 Å, 2 Ni at 2.82 Å, 3 Er at 2.82–3.10 Å
Volume 93.4 Å³ per formula unit, formation energy -385 kJ/mol